Relaxed crystal structure (calculated, ±0.05 eV per atom)

### KMg14Ga
Space group P-6m2 (No. 187), 16 atoms in the conventional cell
Cell: a = 6.478 Å, c = 10.474 Å
K ×1 at 0.0000 0.0000 0.0000; neighbours 12 Mg at 3.24–3.38 Å
Mg ×3 at 0.0095 0.5047 0.0000; neighbours 10 Mg at 3.15–3.35 Å, 2 K at 3.24 Å
Mg ×3 at 0.9905 0.4952 0.5000; neighbours 10 Mg at 3.08–3.33 Å, 2 Ga at 3.24 Å
Mg ×6 at 0.1677 0.8323 0.2675; neighbours 1 Ga at 3.08 Å, 10 Mg at 3.08–3.35 Å, 1 K at 3.38 Å
Mg ×2 at 0.6667 0.3333 0.2426; neighbours 12 Mg at 3.19–3.25 Å
Ga ×1 at 0.0000 0.0000 0.5000; neighbours 12 Mg at 3.08–3.24 Å
Volume 380.7 Å³ per formula unit, formation energy 1.42 eV per formula unit

* * *

Relaxed crystal structures (±0.7 kcal/mol per atom)

### KGaO2
Space group Pbca (No. 61), 64 atoms in the conventional cell
Cell: a = 5.495 Å, b = 11.013 Å, c = 15.715 Å
K ×8 at 0.2987 0.2343 0.1831
K ×8 at 0.2577 0.4838 0.0608
Ga ×8 at 0.2178 0.7367 0.4353
Ga ×8 at 0.2651 0.4910 0.3109
O ×8 at 0.1468 0.4076 0.8988
O ×8 at 0.8346 0.1666 0.6579
O ×8 at 0.4430 0.5208 0.2137
O ×8 at 0.4288 0.6959 0.0127
Volume 59.4 Å³ per formula unit, formation energy -201 kcal/mol

### KGaP2O7
Space group P2_1/c (No. 14), 44 atoms in the conventional cell
Cell: a = 7.281 Å, b = 9.806 Å, c = 8.140 Å, β = 106.88 °
K ×4 at 0.1748 0.3210 0.0543
Ga ×4 at 0.2364 0.5999 0.7612
P ×4 at 0.1322 0.5959 0.3316
P ×4 at 0.4418 0.8637 0.6921
O ×4 at 0.3408 0.5574 0.3160
O ×4 at 0.0816 0.7638 0.7525
O ×4 at 0.9962 0.0072 0.7211
O ×4 at 0.1424 0.9084 0.0163
O ×4 at 0.3192 0.6054 0.0128
O ×4 at 0.6432 0.5789 0.2341
O ×4 at 0.4534 0.7859 0.2443
Volume 139.0 Å³ per formula unit, formation energy -648 kcal/mol